## Relaxed crystal structures (calculated, machine-learned potential, ±3 kJ/mol per atom)

### LiVF4
Space group P2/c (No. 13), 12 atoms in the conventional cell
Cell: a = 4.528 Å, b = 5.491 Å, c = 5.077 Å, β = 91.95 °
Li ×2 at 0.5000 0.3663 0.2500; neighbours 6 F at 1.98–2.07 Å
V ×2 at 0.0000 0.8435 0.2500; neighbours 6 F at 1.86–2.01 Å
F ×4 at 0.7784 0.1152 0.0827; neighbours 2 V at 1.97–2.01 Å, 1 Li at 2.07 Å
F ×4 at 0.7372 0.6265 0.0881; neighbours 1 V at 1.86 Å, 2 Li at 1.98 Å
Volume 63.1 Å³ per formula unit, formation energy -1843 kJ/mol

---

### LiVF3
Space group Pccn (No. 56), 40 atoms in the conventional cell
Cell: a = 4.800 Å, b = 8.590 Å, c = 10.376 Å
Li ×8 at 0.9969 0.7794 0.6067; neighbours 6 F at 1.86–2.30 Å
V ×8 at 0.9959 0.9135 0.8653; neighbours 6 F at 2.07–2.10 Å
F ×8 at 0.2330 0.9113 0.6985; neighbours 2 Li at 1.86–2.30 Å, 2 V at 2.07 Å
F ×8 at 0.7923 0.9057 0.0424; neighbours 2 Li at 1.88–1.98 Å, 2 V at 2.08 Å
F ×4 at 0.7500 0.7500 0.7707; neighbours 2 V at 2.08 Å, 2 Li at 2.09 Å
F ×4 at 0.2500 0.7500 0.9582; neighbours 2 Li at 1.98 Å, 2 V at 2.10 Å
Volume 53.5 Å³ per formula unit, formation energy -1459 kJ/mol